## QTl (Pm-3m), Q = La, Ce, Sm, Tb, Er and Yb (computed, ±0.05 eV/atom)

| compound | a (Å) | energy of formation (eV/atom) |
| --- | --- | --- |
| LaTl | 3.923 | -0.582 |
| CeTl | 3.881 | -0.549 |
| SmTl | 3.813 | -0.573 |
| TbTl | 3.757 | -0.534 |
| ErTl | 3.725 | -0.488 |
| YbTl | 3.811 | -0.544 |

* * *

## Z2Tl (P6_3/mmc), Z = Pr, Nd, Sm, Gd, Tb and Dy (±0.05 eV per atom)

compound,a (Å),c (Å),volume per formula unit (Å³),Z–Tl distance (Å),formation energy (eV per formula unit)
Pr2Tl,5.502,6.829,89.5,3.18,-1.33
Nd2Tl,5.470,6.789,88.0,3.16,-1.36
Sm2Tl,5.420,6.750,85.8,3.13,-1.40
Gd2Tl,5.388,6.685,84.0,3.11,-1.34
Tb2Tl,5.352,6.653,82.5,3.09,-1.33
Dy2Tl,5.322,6.626,81.3,3.07,-1.32

* * *

## Polymorphs of Tl (±0.6 kJ/mol)

1) P6_3/mmc, 27.7 Å³ per formula unit, energy above the lowest 0.0 kJ/mol
   Tl: 12 Tl at 3.39–3.41 Å
2) Fm-3m, 27.6 Å³ per formula unit, energy above the lowest 0.3 kJ/mol
   Tl: 12 Tl at 3.39 Å
3) R-3m, 27.7 Å³ per formula unit, energy above the lowest 0.1 kJ/mol
   Tl: 12 Tl at 3.39 Å
   Tl: 12 Tl at 3.37–3.40 Å
4) P6_3/mmc, 27.6 Å³ per formula unit, energy above the lowest 0.2 kJ/mol
   Tl: 12 Tl at 3.39 Å
   Tl: 12 Tl at 3.39 Å

* * *

## A5Tl3 (I4/mcm), A = La, Pr, Nd, Sm and Tb (±5 kJ/mol per atom)

- La5Tl3: a 12.761 Å, c 6.278 Å, volume per formula unit 255.6 Å³, shortest distance from A 3.14 Å, formation energy from the elements -384 kJ/mol
- Pr5Tl3: a 12.537 Å, c 6.098 Å, volume per formula unit 239.6 Å³, shortest distance from A 3.05 Å, formation energy from the elements -391 kJ/mol
- Nd5Tl3: a 12.468 Å, c 6.077 Å, volume per formula unit 236.2 Å³, shortest distance from A 3.04 Å, formation energy from the elements -392 kJ/mol
- Sm5Tl3: a 12.355 Å, c 6.041 Å, volume per formula unit 230.5 Å³, shortest distance from A 3.02 Å, formation energy from the elements -394 kJ/mol
- Tb5Tl3: a 12.128 Å, c 6.041 Å, volume per formula unit 222.1 Å³, shortest distance from A 3.02 Å, formation energy from the elements -381 kJ/mol

* * *

## G5Tl3 (I4/mcm), G = Tb, Dy, Ho and Er (±1.2 kcal/mol per atom)

- Tb5Tl3: a 8.044 Å, c 14.030 Å, G–Tl distance 3.13 Å, energy of formation -87 kcal/mol
- Dy5Tl3: a 8.006 Å, c 13.988 Å, G–Tl distance 3.12 Å, energy of formation -87 kcal/mol
- Ho5Tl3: a 7.974 Å, c 13.949 Å, G–Tl distance 3.10 Å, energy of formation -86 kcal/mol
- Er5Tl3: a 7.929 Å, c 13.967 Å, G–Tl distance 3.08 Å, energy of formation -84 kcal/mol

* * *

## Crystal structures (±0.03 eV/atom)

### TlCl3
Space group C2/m (No. 12), 16 atoms in the conventional cell
Cell: a = 6.507 Å, b = 11.257 Å, c = 6.234 Å, β = 109.93 °
Tl ×4 at 0.5000 0.6664 0.0000; neighbours 6 Cl at 2.57 Å
Cl ×8 at 0.7545 0.8264 0.2478; neighbours 2 Tl at 2.57 Å
Cl ×4 at 0.2309 0.0000 0.2526; neighbours 2 Tl at 2.58 Å
Volume 107.3 Å³ per formula unit, formation energy -0.811 eV/atom

---

### TlCeP2S6
Space group P2_1/c (No. 14), 40 atoms in the conventional cell
Cell: a = 11.903 Å, b = 7.430 Å, c = 11.282 Å, β = 109.50 °
Ce ×4 at 0.6489 0.1065 0.4033; neighbours 9 S at 2.96–3.19 Å
Tl ×4 at 0.8723 0.9072 0.1249; neighbours 8 S at 3.20–3.59 Å
P ×4 at 0.7907 0.3792 0.2310; neighbours 3 S at 1.99–2.02 Å, 1 P at 2.20 Å
P ×4 at 0.3270 0.1007 0.2548; neighbours 3 S at 2.01–2.04 Å, 1 P at 2.20 Å
S ×4 at 0.7789 0.7888 0.3563; neighbours 1 P at 2.01 Å, 1 Ce at 2.97 Å, 2 Tl at 3.21–3.28 Å
S ×4 at 0.8855 0.4759 0.1292; neighbours 1 P at 1.99 Å, 1 Ce at 3.16 Å, 2 Tl at 3.21–3.31 Å
S ×4 at 0.5546 0.4823 0.3162; neighbours 1 P at 2.04 Å, 2 Ce at 2.97–3.05 Å
S ×4 at 0.6728 0.1900 0.1356; neighbours 1 P at 2.02 Å, 2 Ce at 2.96–3.19 Å, 1 Tl at 3.20 Å
S ×4 at 0.4097 0.1872 0.4335; neighbours 1 P at 2.03 Å, 2 Ce at 3.04–3.08 Å, 1 Tl at 3.59 Å
S ×4 at 0.8710 0.2918 0.4076; neighbours 1 P at 2.01 Å, 1 Ce at 2.97 Å, 2 Tl at 3.31 Å
Volume 235.1 Å³ per formula unit, formation energy -0.961 eV/atom

* * *

## RTl3 (I4/mmm), R = V, Mn, Cu and Zn (±0.05 eV per atom)

{"compound": "VTl3", "a (Å)": "4.342", "c (Å)": "9.551", "R–Tl distance (Å)": "3.07", "formation energy from the elements (eV per formula unit)": "1.57"}
{"compound": "MnTl3", "a (Å)": "4.523", "c (Å)": "9.595", "R–Tl distance (Å)": "3.20", "formation energy from the elements (eV per formula unit)": "0.84"}
{"compound": "CuTl3", "a (Å)": "4.525", "c (Å)": "9.020", "R–Tl distance (Å)": "3.19", "formation energy from the elements (eV per formula unit)": "0.98"}
{"compound": "ZnTl3", "a (Å)": "4.575", "c (Å)": "9.485", "R–Tl distance (Å)": "3.24", "formation energy from the elements (eV per formula unit)": "0.52"}

* * *

## TTl (Pm-3m), T = Mg, Ca and Sr (±5 kJ/mol per atom)

| compound | a (Å) | T–Tl distance (Å) | energy of formation (kJ/mol) |
| --- | --- | --- | --- |
| MgTl | 3.590 | 3.11 | -20 |
| CaTl | 3.822 | 3.31 | -103 |
| SrTl | 4.008 | 3.47 | -104 |

* * *

## Crystal structures (±0.05 eV per atom)

### TlAgC2N2
Space group P2_1/c (No. 14), 48 atoms in the conventional cell
Cell: a = 7.632 Å, b = 14.452 Å, c = 8.631 Å, β = 91.51 °
Tl ×4 at 0.7248 0.9539 0.9696
Tl ×4 at 0.8052 0.2601 0.5235
Ag ×2 at 0.0000 0.0000 0.5000
Ag ×4 at 0.3027 0.1800 0.5417
Ag ×2 at 0.5000 0.5000 0.0000
C ×4 at 0.0192 0.9383 0.2850
C ×4 at 0.8413 0.6825 0.1632
C ×4 at 0.4653 0.1648 0.7348
C ×4 at 0.6089 0.0690 0.3167
N ×4 at 0.0288 0.5920 0.6598
N ×4 at 0.0877 0.1791 0.2154
N ×4 at 0.6674 0.3953 0.7083
N ×4 at 0.5515 0.3513 0.3454
Volume 119.0 Å³ per formula unit, formation energy 2.39 eV per formula unit

---

### Mg6CdGa
Space group Amm2 (No. 38), 16 atoms in the conventional cell
Cell: a = 5.108 Å, b = 6.182 Å, c = 10.756 Å
Mg ×4 at 0.5000 0.7458 0.0896
Mg ×2 at 0.5000 0.0000 0.3348
Mg ×4 at 0.0000 0.2525 0.4109
Mg ×2 at 0.0000 0.0000 0.1646
Cd ×2 at 0.5000 0.5000 0.3427
Ga ×2 at 0.0000 0.5000 0.1566
Volume 169.8 Å³ per formula unit, formation energy -0.30 eV per formula unit

---

### BaEu2Mn2O7
Space group I4/mmm (No. 139), 24 atoms in the conventional cell
Cell: a = 3.852 Å, c = 20.203 Å
Ba ×2 at 0.0000 0.0000 0.5000
Eu ×4 at 0.5000 0.5000 0.1832
Mn ×4 at 0.5000 0.5000 0.3993
O ×2 at 0.0000 0.0000 0.0000
O ×4 at 0.0000 0.0000 0.2077
O ×8 at 0.5000 0.0000 0.3907
Volume 149.9 Å³ per formula unit, formation energy -34.04 eV per formula unit

---

### Mg3Bi2As2O12
Space group P1 (No. 1), 19 atoms in the conventional cell
Cell: a = 5.430 Å, b = 6.723 Å, c = 7.509 Å, α = 114.20 °, β = 90.32 °, γ = 99.38 °
Mg ×1 at 0.5686 0.8610 0.0967
Mg ×1 at 0.9425 0.1409 0.9019
Mg ×1 at 0.3834 0.7275 0.6043
Bi ×1 at 0.9503 0.8524 0.4352
Bi ×1 at 0.5225 0.1877 0.5697
As ×1 at 0.0123 0.6257 0.7994
As ×1 at 0.4934 0.3854 0.1786
O ×1 at 0.2224 0.3714 0.0721
O ×1 at 0.0004 0.5906 0.5571
O ×1 at 0.1913 0.0126 0.6860
O ×1 at 0.8790 0.3843 0.7998
O ×1 at 0.8811 0.8385 0.9400
O ×1 at 0.2928 0.8739 0.3179
O ×1 at 0.6843 0.9416 0.6412
O ×1 at 0.7028 0.6153 0.1865
O ×1 at 0.7951 0.0619 0.3533
O ×1 at 0.6221 0.1613 0.0614
O ×1 at 0.3276 0.6816 0.8503
O ×1 at 0.4698 0.4448 0.4170
Volume 245.9 Å³ per formula unit, formation energy -34.87 eV per formula unit

---

### CdFeS2
Space group P3m1 (No. 156), 4 atoms in the conventional cell
Cell: a = 3.987 Å, c = 6.531 Å
Cd ×1 at 0.6667 0.3333 0.5052
Fe ×1 at 0.3333 0.6667 0.9966
S ×1 at 0.6667 0.3333 0.8908
S ×1 at 0.3333 0.6667 0.3574
Volume 89.9 Å³ per formula unit, formation energy -2.41 eV per formula unit

---

### Sr7CaMn5Ti3O20
Space group P1 (No. 1), 144 atoms in the conventional cell
Cell: a = 10.995 Å, b = 11.103 Å, c = 17.639 Å, α = 108.31 °, β = 107.99 °, γ = 90.01 °
Sr: neighbours 9 O at 2.34–3.21 Å
Ca: neighbours 8 to 9 O at 2.25–3.10 Å
Ti: neighbours 6 O at 1.83–2.20 Å
Mn: neighbours 4 to 6 O at 1.83–2.34 Å
O: neighbours 0 to 2 Mn at 1.83–2.34 Å, 1 to 4 Sr at 2.34–3.21 Å, 0 to 2 Ti at 1.83–2.20 Å, 0 to 3 Ca at 2.25–3.10 Å
Volume 483.3 Å³ per formula unit, formation energy -105.33 eV per formula unit

---

### Sc3Zn17
Space group Im-3 (No. 204), 160 atoms in the conventional cell
Cell: a = 13.698 Å
Sc ×24 at 0.8116 0.0000 0.6996
Zn ×48 at 0.8009 0.6594 0.1148
Zn ×12 at 0.0000 0.4031 0.0000
Zn ×24 at 0.5000 0.8461 0.9047
Zn ×24 at 0.9098 0.2262 0.0000
Zn ×16 at 0.6607 0.6607 0.6607
Zn ×12 at 0.0000 0.5000 0.3104
Volume 321.3 Å³ per formula unit, formation energy -4.22 eV per formula unit

---

### RbNiAlF6
Space group Imma (No. 74), 36 atoms in the conventional cell
Cell: a = 6.985 Å, b = 7.068 Å, c = 9.895 Å
Rb ×4 at 0.0000 0.7500 0.8777
Al ×4 at 0.2500 0.7500 0.2500
Ni ×4 at 0.5000 0.5000 0.0000
F ×4 at 0.0000 0.2500 0.7958
F ×4 at 0.5000 0.7500 0.9130
F ×16 at 0.2127 0.4296 0.6264
Volume 122.1 Å³ per formula unit, formation energy -29.17 eV per formula unit

* * *

## Crystal structure (±3 kJ/mol per atom)

### TlAgTeO3
Space group Iba2 (No. 45), 48 atoms in the conventional cell
Cell: a = 11.148 Å, b = 14.866 Å, c = 5.034 Å
Tl ×8 at 0.6194 0.4082 0.5197; neighbours 5 O at 2.49–3.01 Å
Ag ×8 at 0.6133 0.2603 0.9941; neighbours 5 O at 2.32–2.68 Å
Te ×8 at 0.8660 0.3957 0.9764; neighbours 3 O at 1.87 Å
O ×8 at 0.3931 0.7724 0.5172; neighbours 1 Te at 1.87 Å, 3 Ag at 2.45–2.68 Å, 1 Tl at 2.69 Å
O ×8 at 0.7023 0.3998 0.0605; neighbours 1 Te at 1.87 Å, 1 Ag at 2.32 Å, 3 Tl at 2.49–3.01 Å
O ×8 at 0.8452 0.3957 0.6065; neighbours 1 Te at 1.88 Å, 1 Ag at 2.43 Å, 1 Tl at 2.56 Å
Volume 104.3 Å³ per formula unit, formation energy -481 kJ/mol